# Solid-state reactions, energies at 0 K (computed)

4 BaO + HfO2 ⟶ Ba4HfO6
Formation energies (kcal/mol): BaO -132.1; HfO2 -268.2; Ba4HfO6 -814.8.
ΔE = 1×(-814.8) − 4×(-132.1) − 1×(-268.2) ≈ -18 ± 4 kcal/mol

Sb2O3 + 2 Cs2O ⟶ Cs4Sb2O5
Formation energies (kcal/mol): Sb2O3 -171; Cs2O -81; Cs4Sb2O5 -436.
ΔE = 1×(-436) − 1×(-171) − 2×(-81) = -103 ± 4 kcal/mol

7 Li2O + Sb2O5 ⟶ 2 Li7SbO6
Formation energies (kcal/mol): Li2O -143.63; Sb2O5 -243.34; Li7SbO6 -681.48.
ΔE = 2×(-681.48) − 7×(-143.63) − 1×(-243.34) ≈ -114 ± 11 kcal/mol

* * *

2 Ta2O5 + PbO ⟶ PbTa4O11
Formation energies (kcal/mol): Ta2O5 -495.3; PbO -52.0; PbTa4O11 -1060.6.
ΔE = 1×(-1060.6) − 2×(-495.3) − 1×(-52.0) ≈ -18 ± 6 kcal/mol

2 Zn3N2 + 7 Ca3N2 ⟶ 3 Ca7Zn2N6
Formation energies (kcal/mol): Zn3N2 -5.5; Ca3N2 -97.2; Ca7Zn2N6 -232.4.
ΔE = 3×(-232.4) − 2×(-5.5) − 7×(-97.2) ≈ -6 ± 30 kcal/mol

2 P2O5 + CaO ⟶ CaP4O11
Formation energies (kcal/mol): P2O5 -363.7; CaO -151.8; CaP4O11 -962.4.
ΔE = 1×(-962.4) − 2×(-363.7) − 1×(-151.8) ≈ -83 ± 6 kcal/mol

SiO2 + Sc2O3 ⟶ Sc2SiO5
Formation energies (kcal/mol): SiO2 -220.3; Sc2O3 -459.5; Sc2SiO5 -682.6.
ΔE = 1×(-682.6) − 1×(-220.3) − 1×(-459.5) ≈ -3 ± 3 kcal/mol

* * *

PtO2 + 4 CaO → Ca4PtO6
Formation energies (kcal/mol): PtO2 -39.6; CaO -151.8; Ca4PtO6 -664.2.
ΔE = 1×(-664.2) − 1×(-39.6) − 4×(-151.8) ≈ -17 ± 4 kcal/mol

BaO + ReO2 → BaReO3
Formation energies (kcal/mol): BaO -132; ReO2 -107; BaReO3 -260.
ΔE = 1×(-260) − 1×(-132) − 1×(-107) = -21 ± 1.9 kcal/mol

3 CsCl + BiCl3 → Cs3BiCl6
Formation energies (kcal/mol): CsCl -106; BiCl3 -93; Cs3BiCl6 -430.
ΔE = 1×(-430) − 3×(-106) − 1×(-93) = -19 ± 1.7 kcal/mol

* * *

CrO3 + 5 PbO -> Pb5CrO8   -1.50 ± 0.2 eV
4 TiO2 + Nd2O3 -> Nd2Ti4O11   -1.59 ± 0.3 eV
2 Li3N + Si3N4 -> 3 Li2SiN2   -4.08 ± 0.5 eV
FeBr3 + TeBr4 -> FeTeBr7   0.04 ± 0.3 eV
5 UO3 + 2 Rb2O -> Rb4U5O17   -9.63 ± 0.4 eV
3 WO2 + 2 BaO -> Ba2W3O8   -1.85 ± 0.2 eV